## Relaxed crystal structures (computed, machine-learned potential, ±1.2 kcal/mol per atom)

### MnMoO5
Space group P-1 (No. 2), 14 atoms in the conventional cell
Cell: a = 5.203 Å, b = 5.212 Å, c = 6.453 Å, α = 77.24 °, β = 77.42 °, γ = 88.48 °
Mn ×2 at 0.8281 0.8316 0.6740; neighbours 6 O at 1.84–1.94 Å
Mo ×2 at 0.6770 0.6702 0.2714; neighbours 6 O at 1.74–2.31 Å
O ×2 at 0.8924 0.9280 0.3721; neighbours 2 Mn at 1.86–1.88 Å, 1 Mo at 2.07 Å
O ×2 at 0.4198 0.9157 0.2891; neighbours 1 Mo at 1.83 Å, 1 Mn at 1.84 Å
O ×2 at 0.4288 0.3948 0.3542; neighbours 2 Mo at 1.86–2.31 Å, 1 Mn at 1.87 Å
O ×2 at 0.7719 0.7392 0.9883; neighbours 1 Mo at 1.74 Å, 1 Mn at 1.94 Å
O ×2 at 0.0636 0.5596 0.6778; neighbours 1 Mo at 1.82 Å, 1 Mn at 1.85 Å
Volume 83.3 Å³ per formula unit, formation energy -285 kcal/mol

### Cs4U5O17
Space group Pbcn (No. 60), 104 atoms in the conventional cell
Cell: a = 18.713 Å, b = 7.059 Å, c = 14.934 Å
Cs ×8 at 0.8070 0.3010 0.4463; neighbours 10 O at 2.94–4.05 Å
Cs ×8 at 0.5547 0.2728 0.4709; neighbours 9 O at 2.91–3.99 Å
U ×4 at 0.5000 0.6327 0.2500; neighbours 7 O at 1.82–2.43 Å
U ×8 at 0.6034 0.0779 0.2081; neighbours 6 O at 1.83–2.27 Å
U ×8 at 0.8118 0.0271 0.1875; neighbours 6 O at 1.82–2.31 Å
O ×8 at 0.9206 0.8915 0.2113; neighbours 3 U at 2.26–2.33 Å, 2 Cs at 3.79–3.99 Å
O ×8 at 0.7076 0.5050 0.3067; neighbours 1 U at 1.82 Å, 2 Cs at 2.96–3.14 Å
O ×8 at 0.6771 0.5426 0.0650; neighbours 1 U at 1.84 Å, 3 Cs at 2.99–3.20 Å
O ×8 at 0.5329 0.6359 0.3649; neighbours 1 U at 1.82 Å, 3 Cs at 3.02–3.44 Å
O ×8 at 0.3852 0.2371 0.7934; neighbours 3 U at 2.18–2.43 Å, 2 Cs at 3.70–3.88 Å
O ×4 at 0.5000 0.9678 0.2500; neighbours 3 U at 2.18–2.37 Å
O ×8 at 0.5800 0.0709 0.0879; neighbours 1 U at 1.85 Å, 3 Cs at 3.03–3.12 Å
O ×8 at 0.6307 0.0860 0.3258; neighbours 1 U at 1.83 Å, 3 Cs at 2.91–4.05 Å
O ×8 at 0.7108 0.2066 0.1712; neighbours 3 U at 2.27–2.31 Å, 1 Cs at 3.38 Å
Volume 493.2 Å³ per formula unit, formation energy -1864 kcal/mol

### VOF3
Space group P2_1/c (No. 14), 20 atoms in the conventional cell
Cell: a = 4.786 Å, b = 11.988 Å, c = 4.770 Å, β = 108.77 °
V ×4 at 0.4767 0.1601 0.2261; neighbours 1 O at 1.56 Å, 5 F at 1.72–2.25 Å
O ×4 at 0.7445 0.5729 0.4657; neighbours 1 V at 1.56 Å
F ×4 at 0.7276 0.7937 0.5177; neighbours 2 V at 1.88–2.04 Å
F ×4 at 0.7060 0.3070 0.4997; neighbours 2 V at 1.81–2.25 Å
F ×4 at 0.7300 0.0775 0.4776; neighbours 1 V at 1.72 Å
Volume 64.8 Å³ per formula unit, formation energy -308 kcal/mol

### KCo2S2
Space group I4/mmm (No. 139), 10 atoms in the conventional cell
Cell: a = 3.705 Å, c = 13.368 Å
K ×2 at 0.5000 0.5000 0.5000; neighbours 8 S at 3.26 Å
Co ×4 at 0.5000 0.0000 0.2500; neighbours 4 S at 2.33 Å
S ×4 at 0.5000 0.5000 0.1446; neighbours 4 Co at 2.33 Å, 4 K at 3.26 Å
Volume 91.8 Å³ per formula unit, formation energy -83 kcal/mol

### NaVSiO4
Space group Cmcm (No. 63), 28 atoms in the conventional cell
Cell: a = 5.328 Å, b = 8.402 Å, c = 6.569 Å
Na ×4 at 0.5000 0.8171 0.2500; neighbours 10 O at 2.16–2.97 Å
V ×4 at 0.0000 0.0000 0.0000; neighbours 6 O at 1.91–2.15 Å
Si ×4 at 0.5000 0.8384 0.7500; neighbours 4 O at 1.60–1.65 Å
O ×8 at 0.5000 0.7233 0.5553; neighbours 1 Si at 1.60 Å, 1 V at 1.91 Å, 3 Na at 2.16–2.97 Å
O ×8 at 0.2496 0.9548 0.7500; neighbours 1 Si at 1.65 Å, 2 V at 2.15 Å, 2 Na at 2.33–2.64 Å
Volume 73.5 Å³ per formula unit, formation energy -438 kcal/mol

### CeRhIn5
Space group P4/mmm (No. 123), 7 atoms in the conventional cell
Cell: a = 4.606 Å, c = 7.466 Å
Ce ×1 at 0.0000 0.0000 0.0000; neighbours 12 In at 3.23–3.26 Å, 2 Rh at 3.73 Å, 4 Ce at 4.61 Å
In ×1 at 0.5000 0.5000 0.0000; neighbours 8 In at 3.23 Å, 4 Ce at 3.26 Å
In ×4 at 0.5000 0.0000 0.6958; neighbours 2 Rh at 2.73 Å, 7 In at 2.92–3.26 Å, 2 Ce at 3.23 Å
Rh ×1 at 0.0000 0.0000 0.5000; neighbours 8 In at 2.73 Å, 2 Ce at 3.73 Å
Volume 158.4 Å³ per formula unit, formation energy -96 kcal/mol

### MgHo2Cu2
Space group P4/mbm (No. 127), 10 atoms in the conventional cell
Cell: a = 7.584 Å, c = 3.650 Å
Ho ×4 at 0.1701 0.6701 0.5000; neighbours 6 Cu at 2.87–2.90 Å, 4 Mg at 3.35 Å, 7 Ho at 3.65–3.98 Å
Mg ×2 at 0.5000 0.5000 0.0000; neighbours 4 Cu at 3.01 Å, 8 Ho at 3.35 Å
Cu ×4 at 0.6229 0.1229 0.0000; neighbours 1 Cu at 2.64 Å, 6 Ho at 2.87–2.90 Å, 2 Mg at 3.01 Å
Volume 105.0 Å³ per formula unit, formation energy -27 kcal/mol

### CdSe
Space group F-43m (No. 216), 8 atoms in the conventional cell
Cell: a = 6.063 Å
Cd ×4 at 0.0000 0.0000 0.0000; neighbours 4 Se at 2.63 Å
Se ×4 at 0.7500 0.2500 0.7500; neighbours 4 Cd at 2.63 Å
Volume 55.7 Å³ per formula unit, formation energy -35 kcal/mol


## Relaxed crystal structures (±0.05 eV/atom)

### MgNb4N4O4
Space group C2/m (No. 12), 26 atoms in the conventional cell
Cell: a = 12.067 Å, b = 4.037 Å, c = 6.580 Å, β = 105.73 °
Mg ×2; neighbours 2 N at 2.37 Å, 4 O at 2.39 Å
Nb ×4; neighbours 3 O at 1.99–2.08 Å, 3 N at 2.06–2.10 Å
Nb ×4; neighbours 2 O at 1.93–2.12 Å, 4 N at 2.04–2.22 Å
N ×4; neighbours 3 Nb at 2.06–2.08 Å, 1 Mg at 2.37 Å
N ×4; neighbours 4 Nb at 2.04–2.22 Å
O ×4; neighbours 3 Nb at 1.99–2.12 Å
O ×4; neighbours 2 Nb at 1.93–2.08 Å, 2 Mg at 2.39 Å
Volume 154.3 Å³ per formula unit, formation energy -1.740 eV/atom

### Cs5Re6S8Cl7
Space group R3c (No. 161), 156 atoms in the conventional cell
Cell: a = 9.669 Å, c = 52.988 Å
Cs ×18; neighbours 7 Cl at 3.25–4.16 Å, 4 S at 3.48–3.65 Å
Cs ×6; neighbours 4 Cl at 3.40–3.57 Å, 6 S at 3.43–3.82 Å
Cs ×6; neighbours 6 Cl at 3.42–4.50 Å, 6 S at 3.50–3.80 Å
Re ×18; neighbours 4 S at 2.40 Å, 1 Cl at 2.42 Å, 4 Re at 2.59 Å
Re ×18; neighbours 4 S at 2.40 Å, 1 Cl at 2.43 Å, 4 Re at 2.59 Å
S ×18; neighbours 3 Re at 2.40 Å, 3 Cs at 3.43–3.80 Å
S ×18; neighbours 3 Re at 2.40 Å, 3 Cs at 3.50–3.82 Å
S ×6; neighbours 3 Re at 2.41 Å, 3 Cs at 3.65 Å
S ×6; neighbours 3 Re at 2.41 Å, 3 Cs at 3.63 Å
Cl ×18; neighbours 1 Re at 2.42 Å, 4 Cs at 3.42–4.16 Å
Cl ×18; neighbours 1 Re at 2.43 Å, 5 Cs at 3.56–4.50 Å
Cl ×6; neighbours 4 Cs at 3.25–3.40 Å
Volume 715.0 Å³ per formula unit, formation energy -1.313 eV/atom

### Nd2Al
Space group Cc (No. 9), 12 atoms in the conventional cell
Cell: a = 7.448 Å, b = 9.589 Å, c = 5.342 Å, β = 122.45 °
Nd ×4; neighbours 11 Nd at 3.11–4.65 Å, 4 Al at 3.12–3.53 Å
Nd ×4; neighbours 5 Al at 3.06–4.00 Å, 11 Nd at 3.11–4.77 Å
Al ×4; neighbours 9 Nd at 3.06–4.00 Å
Volume 80.5 Å³ per formula unit, formation energy -0.160 eV/atom